## Crystal structures (computed, ±3 kJ/mol per atom)

MgV2O4
Space group P-1 (No. 2), 14 atoms in the conventional cell
Cell: a = 2.972 Å, b = 6.410 Å, c = 7.650 Å, α = 78.08 °, β = 80.25 °, γ = 77.04 °
Mg ×2; neighbours 6 O at 1.97–2.34 Å
V ×2; neighbours 6 O at 1.89–2.14 Å
V ×2; neighbours 7 O at 2.04–2.26 Å
O ×2; neighbours 4 V at 1.95–2.26 Å, 1 Mg at 2.34 Å
O ×2; neighbours 3 V at 1.89–2.05 Å, 1 Mg at 1.97 Å
O ×2; neighbours 2 Mg at 2.06–2.08 Å, 3 V at 2.07–2.14 Å
O ×2; neighbours 2 Mg at 2.03–2.06 Å, 3 V at 2.05–2.07 Å
Volume 68.9 Å³ per formula unit, formation energy -1776 kJ/mol

MgV2O6
Space group Amm2 (No. 38), 18 atoms in the conventional cell
Cell: a = 5.537 Å, b = 5.078 Å, c = 9.498 Å
Mg ×2; neighbours 5 O at 1.91–2.07 Å
V ×2; neighbours 5 O at 1.80 Å, 2 V at 2.82 Å
V ×2; neighbours 5 O at 1.72–1.89 Å, 2 V at 2.82 Å
O ×8; neighbours 2 V at 1.80–1.89 Å, 1 Mg at 2.07 Å
O ×2; neighbours 2 V at 1.72–1.80 Å
O ×2; neighbours 1 Mg at 1.91 Å
Volume 133.5 Å³ per formula unit, formation energy -1768 kJ/mol

MgV2O6
Space group P1 (No. 1), 18 atoms in the conventional cell
Cell: a = 4.913 Å, b = 5.412 Å, c = 8.200 Å, α = 87.57 °, β = 89.38 °, γ = 78.43 °
Mg ×1; neighbours 5 O at 1.99–2.05 Å
Mg ×1; neighbours 6 O at 2.00–2.46 Å
V ×1; neighbours 5 O at 1.62–2.07 Å
V ×1; neighbours 4 O at 1.62–1.80 Å
V ×1; neighbours 5 O at 1.65–2.55 Å
V ×1; neighbours 6 O at 1.63–2.43 Å
O ×1; neighbours 2 V at 1.77–1.96 Å, 1 Mg at 2.05 Å
O ×1; neighbours 2 V at 1.70–2.15 Å, 1 Mg at 2.13 Å
O ×1; neighbours 1 V at 1.65 Å, 1 Mg at 2.02 Å
O ×1; neighbours 2 V at 1.74–2.00 Å, 1 Mg at 2.07 Å
O ×1; neighbours 2 V at 1.81–1.90 Å, 1 Mg at 2.06 Å
O ×1; neighbours 1 V at 1.63 Å, 1 Mg at 2.03 Å
O ×1; neighbours 2 V at 1.74–2.07 Å, 1 Mg at 2.11 Å
O ×1; neighbours 2 V at 1.80–1.93 Å, 1 Mg at 1.99 Å
O ×1; neighbours 1 V at 1.65 Å, 1 Mg at 2.01 Å
O ×1; neighbours 1 V at 1.66 Å, 1 Mg at 2.00 Å
O ×1; neighbours 2 V at 1.62–2.43 Å
O ×1; neighbours 2 V at 1.62–2.55 Å, 1 Mg at 2.46 Å
Volume 106.7 Å³ per formula unit, formation energy -2157 kJ/mol

MgV5O12
Space group P1 (No. 1), 18 atoms in the conventional cell
Cell: a = 4.827 Å, b = 5.217 Å, c = 7.560 Å, α = 96.89 °, β = 90.13 °, γ = 90.07 °
Mg ×1; neighbours 6 O at 1.99–2.16 Å
V ×1; neighbours 6 O at 1.65–2.14 Å
V ×1; neighbours 6 O at 1.63–2.48 Å
V ×1; neighbours 6 O at 1.64–2.54 Å
V ×1; neighbours 6 O at 1.62–2.11 Å
V ×1; neighbours 6 O at 1.77–2.05 Å
O ×1; neighbours 3 V at 1.95–2.05 Å, 1 Mg at 1.99 Å
O ×1; neighbours 2 V at 1.64–2.02 Å
O ×1; neighbours 2 V at 1.70–2.11 Å, 1 Mg at 2.01 Å
O ×1; neighbours 3 V at 1.99–2.04 Å, 1 Mg at 2.09 Å
O ×1; neighbours 2 V at 1.65–2.02 Å
O ×1; neighbours 2 V at 1.63–1.98 Å
O ×1; neighbours 3 V at 1.77–2.48 Å, 1 Mg at 2.12 Å
O ×1; neighbours 3 V at 1.85–2.11 Å
O ×1; neighbours 3 V at 1.85–2.03 Å
O ×1; neighbours 2 V at 1.62–2.14 Å
O ×1; neighbours 3 V at 1.83–2.54 Å, 1 Mg at 2.00 Å
O ×1; neighbours 2 V at 1.71–2.00 Å, 1 Mg at 2.16 Å
Volume 189.0 Å³ per formula unit, formation energy -4320 kJ/mol